Mixtures of solids and their lowest-energy products at 0 K (computed, machine-learned potential)

PbF2 + BeF2: no products of lower energy found
3 IrS2 + 4 Ga -> 3 Ir + 2 Ga2S3   -4.54 ± 0.4 eV

* * *

PbF2 + Pd: no products of lower energy found

RhBr3 + TcBr4: no products of lower energy found

Rh2Se3 + CaSe: no products of lower energy found

3 GeSe2 + 4 Tm ⟶ 3 Ge + 2 Tm2Se3
Formation energies (eV): GeSe2 -0.971; Tm 0.000; Ge 0.000; Tm2Se3 -10.667.
ΔE = 3×(0.000) + 2×(-10.667) − 3×(-0.971) − 4×(0.000) ≈ -18.42 ± 0.5 eV

KBr + NaBr: no products of lower energy found

CoF3 + NdF3: no products of lower energy found

* * *

PbF4 + Cu -> CuF2 + PbF2
Formation energies (eV): PbF4 -9.35; Cu 0.00; CuF2 -5.60; PbF2 -6.96.
ΔE = 1×(-5.60) + 1×(-6.96) − 1×(-9.35) − 1×(0.00) = -3.21 ± 0.12 eV

RuBr3 + 3 Tl -> Ru + 3 TlBr
Formation energies (eV): RuBr3 -1.43; Tl 0.00; Ru 0.00; TlBr -1.71.
ΔE = 1×(0.00) + 3×(-1.71) − 1×(-1.43) − 3×(0.00) = -3.70 ± 0.14 eV

DyF3 + FeF2: no products of lower energy found

WBr4 + 2 Ca -> W + 2 CaBr2
Formation energies (eV): WBr4 -2.589; Ca 0.000; W 0.000; CaBr2 -6.963.
ΔE = 1×(0.000) + 2×(-6.963) − 1×(-2.589) − 2×(0.000) ≈ -11.34 ± 0.14 eV

BBr3 + 3 Rb -> B + 3 RbBr
Formation energies (eV): BBr3 -2.419; Rb 0.000; B 0.000; RbBr -4.027.
ΔE = 1×(0.000) + 3×(-4.027) − 1×(-2.419) − 3×(0.000) ≈ -9.66 ± 0.14 eV

Mg3N2 + In: no products of lower energy found

4 BiI3 + 3 Hf -> 4 Bi + 3 HfI4
Formation energies (eV): BiI3 -1.588; Hf 0.000; Bi 0.000; HfI4 -5.143.
ΔE = 4×(0.000) + 3×(-5.143) − 4×(-1.588) − 3×(0.000) ≈ -9.08 ± 0.4 eV

Bi2Se3 + 3 Cs2Se -> 2 Cs3BiSe3
Formation energies (eV): Bi2Se3 -1.529; Cs2Se -3.876; Cs3BiSe3 -7.735.
ΔE = 2×(-7.735) − 1×(-1.529) − 3×(-3.876) ≈ -2.31 ± 0.4 eV

TlI + In: no products of lower energy found

3 TmBr3 + Ce -> CeBr3 + 3 TmBr2
Formation energies (eV): TmBr3 -8.0688; Ce 0.0000; CeBr3 -8.9668; TmBr2 -6.2150.
ΔE = 1×(-8.9668) + 3×(-6.2150) − 3×(-8.0688) − 1×(0.0000) ≈ -3.41 ± 0.3 eV

* * *

3 PbF2 + 2 In -> 3 Pb + 2 InF3
Formation energies (kcal/mol): PbF2 -161; In 0; Pb 0; InF3 -254.
ΔE = 3×(0) + 2×(-254) − 3×(-161) − 2×(0) = -25 ± 5 kcal/mol

Cr2Te3 + BaTe: no products of lower energy found

IrBr3 + YBr3: no products of lower energy found

TmI3 + Ir: no products of lower energy found